# Relaxed crystal structure (calculated, from a machine-learned potential, ±0.7 kcal/mol per atom)

### Na8Fe6P6O24F9
Space group Cm (No. 8), 106 atoms in the conventional cell
Cell: a = 20.857 Å, b = 8.941 Å, c = 6.978 Å, β = 99.20 °
Na ×2 at 0.4149 0.5000 0.1733; neighbours 3 F at 2.30–2.49 Å, 4 O at 2.38–2.43 Å
Na ×2 at 0.0672 0.5000 0.8711; neighbours 3 F at 2.33–2.64 Å, 4 O at 2.51–2.55 Å
Na ×2 at 0.4326 0.0000 0.1348; neighbours 3 F at 2.30–2.60 Å, 4 O at 2.49–2.58 Å
Na ×2 at 0.0872 0.0000 0.8319; neighbours 3 F at 2.32–2.55 Å, 4 O at 2.36–2.45 Å
Na ×4 at 0.1785 0.2126 0.6422; neighbours 4 O at 2.34–2.74 Å, 3 F at 2.40–2.60 Å
Na ×4 at 0.3221 0.7123 0.3540; neighbours 4 O at 2.31–2.72 Å, 3 F at 2.39–2.60 Å
Fe ×2 at 0.3947 0.0000 0.5829; neighbours 2 F at 1.88–2.00 Å, 4 O at 1.96–1.99 Å
Fe ×2 at 0.0631 0.0000 0.2507; neighbours 2 F at 1.95–2.00 Å, 4 O at 1.95 Å
Fe ×2 at 0.2287 0.5000 0.9152; neighbours 2 F at 1.94–2.00 Å, 4 O at 1.96 Å
Fe ×2 at 0.4376 0.5000 0.7487; neighbours 4 O at 1.86 Å, 2 F at 1.95–2.02 Å
Fe ×2 at 0.1050 0.5000 0.4219; neighbours 2 F at 1.87–1.96 Å, 4 O at 1.97–2.06 Å
Fe ×2 at 0.2720 0.0000 0.0877; neighbours 2 F at 1.92–1.96 Å, 4 O at 1.95–2.06 Å
P ×4 at 0.3335 0.2515 0.8297; neighbours 4 O at 1.52–1.56 Å
P ×4 at 0.4983 0.7478 0.4991; neighbours 4 O at 1.51–1.57 Å
P ×4 at 0.1666 0.7498 0.1651; neighbours 4 O at 1.52–1.53 Å
O ×4 at 0.3936 0.3572 0.8739; neighbours 1 P at 1.56 Å, 1 Fe at 1.87 Å, 1 Na at 2.43 Å
O ×4 at 0.0593 0.3407 0.5646; neighbours 1 P at 1.53 Å, 1 Fe at 2.06 Å, 2 Na at 2.55–2.71 Å
O ×4 at 0.2303 0.8384 0.2105; neighbours 1 P at 1.53 Å, 1 Fe at 1.95 Å, 1 Na at 2.31 Å
O ×4 at 0.3359 0.1562 0.0121; neighbours 1 P at 1.53 Å, 1 Fe at 2.06 Å, 2 Na at 2.49–2.72 Å
O ×4 at 0.4931 0.6463 0.6801; neighbours 1 P at 1.57 Å, 1 Fe at 1.86 Å, 1 Na at 2.45 Å
O ×4 at 0.1616 0.6583 0.3475; neighbours 1 P at 1.53 Å, 1 Fe at 1.97 Å, 1 Na at 2.34 Å
O ×4 at 0.4376 0.1568 0.4468; neighbours 1 P at 1.52 Å, 1 Fe at 1.99 Å, 2 Na at 2.58–2.66 Å
O ×4 at 0.1084 0.1471 0.1152; neighbours 1 P at 1.52 Å, 1 Fe at 1.95 Å, 1 Na at 2.36 Å
O ×4 at 0.2712 0.6581 0.7863; neighbours 1 P at 1.52 Å, 1 Fe at 1.96 Å, 1 Na at 2.34 Å
O ×4 at 0.0028 0.8495 0.3243; neighbours 1 P at 1.51 Å, 1 Fe at 1.96 Å, 1 Na at 2.38 Å
O ×4 at 0.1676 0.3493 0.9868; neighbours 1 P at 1.53 Å, 1 Fe at 1.97 Å, 2 Na at 2.51–2.74 Å
O ×4 at 0.3373 0.8412 0.6495; neighbours 1 P at 1.52 Å, 1 Fe at 1.96 Å, 1 Na at 2.34 Å
F ×2 at 0.3355 0.0000 0.3273; neighbours 2 Fe at 1.96–2.00 Å, 3 Na at 2.60 Å
F ×2 at 0.0002 0.0000 0.0022; neighbours 2 Fe at 2.00–2.02 Å, 2 Na at 2.30–2.32 Å
F ×2 at 0.1644 0.5000 0.6698; neighbours 2 Fe at 1.96–2.00 Å, 3 Na at 2.60–2.64 Å
F ×2 at 0.4539 0.0000 0.8159; neighbours 1 Fe at 1.88 Å, 2 Na at 2.33 Å
F ×2 at 0.1175 0.0000 0.5052; neighbours 1 Fe at 1.95 Å, 3 Na at 2.40–2.46 Å
F ×2 at 0.2945 0.5000 0.1447; neighbours 1 Fe at 1.94 Å, 3 Na at 2.41–2.49 Å
F ×2 at 0.3816 0.5000 0.4959; neighbours 1 Fe at 1.95 Å, 3 Na at 2.39–2.46 Å
F ×2 at 0.0441 0.5000 0.1933; neighbours 1 Fe at 1.87 Å, 2 Na at 2.30–2.37 Å
F ×2 at 0.2101 0.0000 0.8519; neighbours 1 Fe at 1.92 Å, 3 Na at 2.43–2.55 Å
Volume 642.2 Å³ per formula unit, formation energy -3001 kcal/mol

* * *

Li4Co2Sn3V3O16
Space group P1 (No. 1), 28 atoms in the conventional cell
Cell: a = 5.981 Å, b = 6.034 Å, c = 9.701 Å, α = 89.53 °, β = 89.23 °, γ = 60.31 °
Li ×1 at 0.6113 0.6896 0.1039; neighbours 4 O at 1.94–2.04 Å
Li ×1 at 0.0559 0.9720 0.0101; neighbours 4 O at 1.77–2.08 Å
Li ×1 at 0.9957 0.0078 0.5015; neighbours 4 O at 1.77–1.98 Å
Li ×1 at 0.3280 0.3527 0.5997; neighbours 4 O at 1.92–2.14 Å
V ×1 at 0.3535 0.8466 0.7759; neighbours 6 O at 1.76–2.05 Å
V ×1 at 0.1118 0.2375 0.2609; neighbours 6 O at 1.66–2.69 Å
V ×1 at 0.1890 0.6824 0.3048; neighbours 6 O at 1.67–2.46 Å
Co ×1 at 0.6918 0.6400 0.5060; neighbours 6 O at 2.05–2.36 Å
Co ×1 at 0.3437 0.3285 0.0006; neighbours 6 O at 2.07–2.40 Å
Sn ×1 at 0.8627 0.8134 0.7948; neighbours 6 O at 2.02–2.18 Å
Sn ×1 at 0.8317 0.3351 0.7886; neighbours 6 O at 2.03–2.07 Å
Sn ×1 at 0.6472 0.1566 0.2834; neighbours 6 O at 2.03–2.10 Å
O ×1 at 0.8479 0.8298 0.3987; neighbours 1 Li at 1.98 Å, 1 V at 1.99 Å, 1 Sn at 2.06 Å, 1 Co at 2.07 Å
O ×1 at 0.9776 0.5158 0.6655; neighbours 1 Li at 1.92 Å, 2 Sn at 2.02–2.07 Å, 1 Co at 2.16 Å
O ×1 at 0.6626 0.6700 0.9001; neighbours 1 Li at 1.99 Å, 1 V at 2.02 Å, 2 Sn at 2.05 Å
O ×1 at 0.0190 0.9940 0.6830; neighbours 1 Li at 1.77 Å, 1 V at 1.97 Å, 2 Sn at 2.05 Å
O ×1 at 0.0069 0.9963 0.1913; neighbours 1 Li at 1.77 Å, 2 V at 1.97 Å, 1 Sn at 2.06 Å
O ×1 at 0.8395 0.3089 0.3947; neighbours 1 Li at 1.89 Å, 1 V at 1.94 Å, 1 Co at 2.05 Å, 1 Sn at 2.10 Å
O ×1 at 0.5134 0.9671 0.6728; neighbours 1 V at 1.76 Å, 1 Li at 2.14 Å, 1 Sn at 2.18 Å, 1 Co at 2.36 Å
O ×1 at 0.5200 0.5219 0.6655; neighbours 1 Li at 1.99 Å, 1 V at 2.01 Å, 1 Sn at 2.03 Å, 1 Co at 2.15 Å
O ×1 at 0.7048 0.1396 0.9081; neighbours 2 Sn at 2.04 Å, 1 Co at 2.07 Å, 1 Li at 2.08 Å
O ×1 at 0.3278 0.8002 0.4068; neighbours 2 V at 1.67–2.69 Å, 1 Li at 1.97 Å, 1 Co at 2.13 Å
O ×1 at 0.4548 0.4895 0.1683; neighbours 1 V at 1.94 Å, 1 Li at 1.95 Å, 1 Sn at 2.08 Å, 1 Co at 2.17 Å
O ×1 at 0.4445 0.0417 0.1661; neighbours 1 Li at 1.94 Å, 1 V at 1.96 Å, 1 Sn at 2.03 Å, 1 Co at 2.21 Å
O ×1 at 0.2975 0.3413 0.3894; neighbours 2 V at 1.98–2.00 Å, 1 Li at 2.06 Å, 1 Sn at 2.08 Å
O ×1 at 0.1987 0.6755 0.8963; neighbours 1 Li at 1.91 Å, 1 Sn at 2.02 Å, 1 V at 2.05 Å, 1 Co at 2.09 Å
O ×1 at 0.9879 0.4956 0.1610; neighbours 2 V at 1.66–2.46 Å, 1 Li at 2.04 Å, 1 Co at 2.40 Å
O ×1 at 0.1748 0.1509 0.8942; neighbours 1 Li at 1.91 Å, 1 V at 1.97 Å, 1 Sn at 2.07 Å, 1 Co at 2.09 Å
Volume 304.1 Å³ per formula unit, formation energy -1354 kcal/mol